## Relaxed crystal structures (computed, ±0.05 eV/atom)

Na7Al2Ga2SiP5O24
Space group P1 (No. 1), 123 atoms in the conventional cell
Cell: a = 8.601 Å, b = 8.604 Å, c = 21.109 Å, α = 89.59 °, β = 89.97 °, γ = 60.03 °
Na: neighbours 6 to 8 O at 2.29–3.03 Å
Al: neighbours 6 O at 1.80–2.02 Å
Ga: neighbours 6 O at 1.88–2.07 Å
Si: neighbours 4 O at 1.61–1.64 Å
P: neighbours 4 O at 1.51–1.55 Å
O: neighbours 0 to 1 P at 1.51–1.55 Å, 0 to 1 Ga at 1.88–2.07 Å, 1 to 3 Na at 2.29–3.03 Å, 0 to 1 Al at 1.80–2.02 Å, 0 to 1 Si at 1.61–1.64 Å
Volume 451.1 Å³ per formula unit, formation energy -2.687 eV/atom

IrNb9S20
Space group P1 (No. 1), 30 atoms in the conventional cell
Cell: a = 6.738 Å, b = 8.942 Å, c = 10.573 Å, α = 76.89 °, β = 81.24 °, γ = 68.30 °
Nb ×1 at 0.4607 0.0028 0.9997; neighbours 6 S at 2.35–2.61 Å
Nb ×1 at 0.7142 0.3982 0.3938; neighbours 6 S at 2.38–2.56 Å
Nb ×1 at 0.5726 0.2095 0.2225; neighbours 6 S at 2.33–2.63 Å
Nb ×1 at 0.2985 0.5972 0.6011; neighbours 6 S at 2.42–2.51 Å
Nb ×1 at 0.1951 0.4114 0.4165; neighbours 6 S at 2.40–2.61 Å
Nb ×1 at 0.8984 0.8187 0.8246; neighbours 6 S at 2.34–2.60 Å
Nb ×1 at 0.0952 0.1858 0.1827; neighbours 6 S at 2.35–2.59 Å
Nb ×1 at 0.8095 0.5890 0.5879; neighbours 6 S at 2.43–2.58 Å
Nb ×1 at 0.4277 0.7849 0.7746; neighbours 6 S at 2.34–2.62 Å
Ir ×1 at 0.0178 0.0016 0.0001; neighbours 6 S at 2.38–2.43 Å
S ×1 at 0.2500 0.0837 0.8218; neighbours 2 Nb at 2.35–2.62 Å, 1 Ir at 2.42 Å
S ×1 at 0.8376 0.2811 0.0293; neighbours 2 Nb at 2.35–2.63 Å, 1 Ir at 2.41 Å
S ×1 at 0.6476 0.7127 0.9676; neighbours 3 Nb at 2.41–2.53 Å
S ×1 at 0.7495 0.0959 0.8425; neighbours 2 Nb at 2.35–2.61 Å, 1 Ir at 2.43 Å
S ×1 at 0.2465 0.8978 0.1759; neighbours 1 Ir at 2.39 Å, 2 Nb at 2.41 Å
S ×1 at 0.4440 0.4934 0.2306; neighbours 3 Nb at 2.38–2.54 Å
S ×1 at 0.0457 0.6979 0.4261; neighbours 3 Nb at 2.40–2.49 Å
S ×1 at 0.1670 0.7207 0.9708; neighbours 2 Nb at 2.34–2.61 Å, 1 Ir at 2.41 Å
S ×1 at 0.3453 0.2867 0.0324; neighbours 3 Nb at 2.42–2.53 Å
S ×1 at 0.8507 0.1083 0.3710; neighbours 3 Nb at 2.41–2.53 Å
S ×1 at 0.7509 0.9338 0.1528; neighbours 1 Ir at 2.38 Å, 2 Nb at 2.53 Å
S ×1 at 0.9576 0.4791 0.2302; neighbours 3 Nb at 2.38–2.58 Å
S ×1 at 0.6674 0.8852 0.6295; neighbours 3 Nb at 2.34–2.60 Å
S ×1 at 0.4585 0.3086 0.5740; neighbours 3 Nb at 2.40–2.56 Å
S ×1 at 0.5482 0.6886 0.4261; neighbours 3 Nb at 2.43–2.51 Å
S ×1 at 0.3362 0.1127 0.3726; neighbours 3 Nb at 2.33–2.61 Å
S ×1 at 0.0464 0.5255 0.7697; neighbours 3 Nb at 2.42–2.60 Å
S ×1 at 0.1428 0.8869 0.6315; neighbours 3 Nb at 2.40–2.53 Å
S ×1 at 0.9565 0.3009 0.5732; neighbours 3 Nb at 2.43–2.48 Å
S ×1 at 0.5619 0.5015 0.7689; neighbours 3 Nb at 2.37–2.52 Å
Volume 574.8 Å³ per formula unit, formation energy -1.050 eV/atom

BaSmV4O12
Space group P1 (No. 1), 18 atoms in the conventional cell
Cell: a = 5.545 Å, b = 6.042 Å, c = 7.977 Å, α = 94.60 °, β = 91.51 °, γ = 110.21 °
Ba ×1 at 0.6082 0.5973 0.0386; neighbours 11 O at 2.59–3.56 Å
Sm ×1 at 0.9750 0.9526 0.5309; neighbours 8 O at 2.18–2.76 Å
V ×1 at 0.9773 0.4821 0.7261; neighbours 5 O at 1.63–1.97 Å
V ×1 at 0.0704 0.4307 0.2995; neighbours 4 O at 1.67–1.76 Å
V ×1 at 0.4512 0.0266 0.8020; neighbours 4 O at 1.64–1.79 Å
V ×1 at 0.4765 0.0462 0.2757; neighbours 6 O at 1.64–2.37 Å
O ×1 at 0.7045 0.8931 0.3143; neighbours 1 V at 1.84 Å, 1 Sm at 2.18 Å, 1 Ba at 2.64 Å
O ×1 at 0.7594 0.6094 0.6964; neighbours 1 V at 1.66 Å, 1 Sm at 2.51 Å, 1 Ba at 2.88 Å
O ×1 at 0.3004 0.2167 0.7913; neighbours 1 V at 1.64 Å, 1 Sm at 2.72 Å, 1 Ba at 2.91 Å
O ×1 at 0.2394 0.2848 0.1983; neighbours 2 V at 1.67–2.37 Å, 1 Ba at 2.69 Å
O ×1 at 0.2571 0.7690 0.6795; neighbours 2 V at 1.75–1.96 Å, 1 Sm at 2.53 Å
O ×1 at 0.1744 0.7308 0.2832; neighbours 2 V at 1.72–2.06 Å, 1 Sm at 2.76 Å, 2 Ba at 3.40–3.46 Å
O ×1 at 0.7680 0.1433 0.7272; neighbours 2 V at 1.79–1.97 Å, 1 Sm at 2.41 Å
O ×1 at 0.7535 0.3320 0.2276; neighbours 2 V at 1.71–1.95 Å, 1 Ba at 2.59 Å
O ×1 at 0.0665 0.3625 0.5099; neighbours 2 V at 1.76–1.96 Å, 1 Sm at 2.37 Å
O ×1 at 0.0475 0.5209 0.9292; neighbours 1 V at 1.63 Å, 2 Ba at 2.78–3.07 Å
O ×1 at 0.4051 0.1289 0.4634; neighbours 1 V at 1.64 Å, 1 Sm at 2.35 Å
O ×1 at 0.4657 0.9731 0.0069; neighbours 2 V at 1.70–2.15 Å, 2 Ba at 2.68–3.56 Å
Volume 249.6 Å³ per formula unit, formation energy -2.719 eV/atom

TlVH6SO9
Space group P2_1 (No. 4), 36 atoms in the conventional cell
Cell: a = 6.229 Å, b = 9.802 Å, c = 6.641 Å, β = 107.93 °
Tl ×2 at 0.6899 0.6498 0.1858; neighbours 9 O at 2.88–3.08 Å
V ×2 at 0.6238 0.9962 0.3760; neighbours 6 O at 1.62–2.27 Å
H ×2 at 0.7749 0.2042 0.6902; neighbours 1 O at 0.97 Å
H ×2 at 0.4741 0.2613 0.3441; neighbours 1 O at 0.97 Å
H ×2 at 0.1798 0.5717 0.1813; neighbours 1 O at 0.97 Å
H ×2 at 0.9730 0.8499 0.6942; neighbours 1 O at 0.97 Å
H ×2 at 0.8932 0.3427 0.0695; neighbours 1 O at 0.97 Å
H ×2 at 0.3115 0.7660 0.7398; neighbours 1 O at 0.99 Å
S ×2 at 0.9129 0.5008 0.7322; neighbours 4 O at 1.45–1.50 Å
O ×2 at 0.7215 0.1106 0.6879; neighbours 2 H at 0.97 Å, 1 V at 2.27 Å, 1 Tl at 2.96 Å
O ×2 at 0.5476 0.9439 0.1331; neighbours 1 V at 1.62 Å, 2 Tl at 2.97–3.00 Å
O ×2 at 0.9431 0.0415 0.4011; neighbours 1 S at 1.50 Å, 1 V at 1.99 Å
O ×2 at 0.5682 0.2069 0.2816; neighbours 2 H at 0.97–0.99 Å, 1 V at 2.16 Å, 1 Tl at 3.08 Å
O ×2 at 0.0611 0.8559 0.2153; neighbours 1 S at 1.46 Å, 1 Tl at 3.03 Å
O ×2 at 0.1228 0.8637 0.7932; neighbours 2 H at 0.97 Å, 1 Tl at 3.02 Å
O ×2 at 0.3209 0.0279 0.4111; neighbours 1 S at 1.50 Å, 1 V at 2.00 Å, 1 Tl at 2.95 Å
O ×2 at 0.6792 0.8539 0.5140; neighbours 1 V at 1.65 Å, 1 Tl at 2.97 Å
O ×2 at 0.0372 0.0861 0.0809; neighbours 1 S at 1.45 Å, 1 Tl at 2.88 Å
Volume 192.9 Å³ per formula unit, formation energy -1.460 eV/atom